Bond lengths by coordination number (computed, machine-learned potential)

Hg–Te: neighbours 4; average length, median 2.80 Å; average length, middle 80% 2.78–2.86 Å; crystals 27; example K2HgSnTe4.